Relaxed crystal structures (computed, ±0.05 eV per atom)

### Rh12P7
Space group P-6 (No. 174), 19 atoms in the conventional cell
Cell: a = 9.020 Å, c = 3.500 Å
P ×1 at 0.3333 0.6667 0.5000; neighbours 9 Rh at 2.26–2.68 Å
P ×3 at 0.1775 0.2253 0.5000; neighbours 8 Rh at 2.30–2.55 Å
P ×3 at 0.4930 0.1126 0.0000; neighbours 8 Rh at 2.35–2.48 Å
Rh ×3 at 0.5822 0.6627 0.5000; neighbours 4 P at 2.26–2.37 Å, 10 Rh at 2.76–3.50 Å
Rh ×3 at 0.1085 0.6668 0.0000; neighbours 5 P at 2.35–2.68 Å, 12 Rh at 2.76–3.51 Å
Rh ×3 at 0.4692 0.2880 0.5000; neighbours 5 P at 2.40–2.48 Å, 10 Rh at 2.80–3.50 Å
Rh ×3 at 0.1974 0.0569 0.0000; neighbours 5 P at 2.38–2.55 Å, 10 Rh at 2.75–3.50 Å
Volume 246.6 Å³ per formula unit, formation energy -12.24 eV per formula unit

### DyErFe14B
Space group P4_2/mnm (No. 136), 68 atoms in the conventional cell
Cell: a = 8.690 Å, c = 11.908 Å
Dy ×4 at 0.2319 0.7681 0.5000; neighbours 16 Fe at 2.99–3.17 Å, 2 B at 3.24 Å, 2 Er at 3.75 Å
Er ×4 at 0.6448 0.6448 0.5000; neighbours 1 B at 2.82 Å, 16 Fe at 3.02–3.33 Å, 1 Er at 3.56 Å, 2 Dy at 3.75 Å
Fe ×8 at 0.1826 0.8174 0.2537; neighbours 12 Fe at 2.61–2.76 Å, 1 Dy at 3.00 Å, 1 Er at 3.06 Å
Fe ×8 at 0.4027 0.5973 0.3008; neighbours 9 Fe at 2.35–2.76 Å, 1 Dy at 3.17 Å, 2 Er at 3.20 Å
Fe ×16 at 0.1416 0.5369 0.3260; neighbours 10 Fe at 2.35–2.62 Å, 1 Dy at 2.99 Å, 1 Er at 3.20 Å
Fe ×4 at 0.5000 0.5000 0.1159; neighbours 2 B at 2.07 Å, 9 Fe at 2.47–2.76 Å, 2 Dy at 3.17 Å
Fe ×16 at 0.9338 0.7245 0.3725; neighbours 1 B at 2.07 Å, 10 Fe at 2.43–3.04 Å, 1 Er at 3.02 Å, 1 Dy at 3.03 Å
Fe ×4 at 0.0000 0.5000 0.5000; neighbours 8 Fe at 2.43–2.54 Å, 2 Dy at 3.08 Å, 2 Er at 3.33 Å
B ×4 at 0.8741 0.8741 0.5000; neighbours 6 Fe at 2.07 Å, 1 Er at 2.82 Å, 2 Dy at 3.24 Å
Volume 224.8 Å³ per formula unit, formation energy -1.17 eV per formula unit

### Ni2P5O15
Space group Pc (No. 7), 44 atoms in the conventional cell
Cell: a = 5.187 Å, b = 7.878 Å, c = 13.093 Å, β = 107.13 °
Ni ×2 at 0.9234 0.8013 0.5281; neighbours 6 O at 1.94–2.27 Å
Ni ×2 at 0.0765 0.2112 0.4708; neighbours 6 O at 1.89–2.14 Å
P ×2 at 0.3594 0.6758 0.3965; neighbours 4 O at 1.46–1.63 Å
P ×2 at 0.4890 0.9927 0.6377; neighbours 4 O at 1.46–1.58 Å
P ×2 at 0.0033 0.5774 0.7534; neighbours 4 O at 1.47–1.60 Å
P ×2 at 0.6482 0.6698 0.1070; neighbours 4 O at 1.48–1.61 Å
P ×2 at 0.5089 0.0222 0.3577; neighbours 4 O at 1.47–1.57 Å
O ×2 at 0.3665 0.8464 0.3276; neighbours 2 P at 1.56–1.63 Å
O ×2 at 0.9280 0.6623 0.8444; neighbours 1 P at 1.51 Å, 1 Ni at 1.89 Å
O ×2 at 0.1579 0.6989 0.4536; neighbours 1 P at 1.46 Å, 1 Ni at 1.94 Å
O ×2 at 0.3532 0.8662 0.9076; neighbours 1 P at 1.47 Å, 1 Ni at 1.95 Å
O ×2 at 0.4933 0.0974 0.2446; neighbours 2 P at 1.56 Å
O ×2 at 0.6477 0.8373 0.1768; neighbours 2 P at 1.58–1.61 Å
O ×2 at 0.6287 0.8875 0.5792; neighbours 1 P at 1.46 Å, 1 Ni at 1.96 Å
O ×2 at 0.6432 0.3712 0.9515; neighbours 1 P at 1.48 Å, 1 Ni at 2.03 Å
O ×2 at 0.0665 0.6816 0.6708; neighbours 1 P at 1.47 Å, 1 Ni at 2.03 Å
O ×2 at 0.7458 0.5393 0.2015; neighbours 2 P at 1.57–1.60 Å
O ×2 at 0.2460 0.5499 0.2978; neighbours 2 P at 1.58–1.60 Å
O ×2 at 0.8500 0.6915 0.0484; neighbours 1 P at 1.48 Å, 1 Ni at 1.92 Å
O ×2 at 0.8063 0.9969 0.9146; neighbours 1 P at 1.51 Å, 2 Ni at 2.14 Å
O ×2 at 0.1942 0.0310 0.5811; neighbours 1 P at 1.52 Å, 2 Ni at 1.99–2.27 Å
O ×2 at 0.3608 0.3693 0.5490; neighbours 1 P at 1.49 Å, 1 Ni at 1.97 Å
Volume 255.7 Å³ per formula unit, formation energy -46.47 eV per formula unit

### Mg16CoAl12
Space group R3m (No. 160), 87 atoms in the conventional cell
Cell: a = 14.482 Å, c = 9.237 Å
Mg ×9 at 0.7847 0.5695 0.2188; neighbours 6 Mg at 2.95–3.50 Å, 6 Al at 3.01–3.17 Å
Mg ×9 at 0.8640 0.7280 0.4543; neighbours 7 Mg at 2.95–3.05 Å, 5 Al at 3.01–3.05 Å
Mg ×3 at 0.0000 0.0000 0.9926; neighbours 1 Co at 2.51 Å, 9 Al at 3.02–3.16 Å, 3 Mg at 3.12 Å
Mg ×9 at 0.0856 0.1712 0.4805; neighbours 5 Al at 2.90–3.17 Å, 1 Co at 2.93 Å, 6 Mg at 3.00–3.46 Å
Mg ×18 at 0.0415 0.3570 0.3661; neighbours 5 Al at 2.86–3.05 Å, 8 Mg at 3.01–3.50 Å
Al ×9 at 0.2030 0.4061 0.6085; neighbours 3 Al at 2.68–2.79 Å, 7 Mg at 2.89–3.17 Å
Al ×9 at 0.9362 0.8723 0.7151; neighbours 3 Al at 2.68–2.77 Å, 8 Mg at 2.90–3.03 Å
Al ×18 at 0.8201 0.8200 0.1859; neighbours 3 Al at 2.60–2.79 Å, 1 Co at 2.70 Å, 7 Mg at 2.86–3.16 Å
Co ×3 at 0.0000 0.0000 0.2643; neighbours 4 Mg at 2.51–2.93 Å, 6 Al at 2.70 Å
Volume 559.2 Å³ per formula unit, formation energy -0.42 eV per formula unit

### La3Tm2Ga3O12
Space group Ia-3d (No. 230), 160 atoms in the conventional cell
Cell: a = 13.031 Å
La ×24 at 0.1250 0.0000 0.2500; neighbours 8 O at 2.49–2.59 Å
Tm ×16 at 0.0000 0.0000 0.0000; neighbours 6 O at 2.22 Å
Ga ×24 at 0.3750 0.0000 0.2500; neighbours 4 O at 1.86 Å
O ×96 at 0.5929 0.6933 0.7821; neighbours 1 Ga at 1.86 Å, 1 Tm at 2.22 Å, 2 La at 2.49–2.59 Å
Volume 276.6 Å³ per formula unit, formation energy -66.73 eV per formula unit

### NaSr2AlP3
Space group C2/m (No. 12), 56 atoms in the conventional cell
Cell: a = 13.346 Å, b = 9.008 Å, c = 11.455 Å, β = 106.94 °
Na ×4 at 0.5000 0.8040 0.0000; neighbours 6 P at 2.86–3.30 Å, 2 Al at 3.13 Å, 3 Na at 3.35–3.53 Å, 4 Sr at 3.37–3.81 Å
Na ×4 at 0.3535 0.0000 0.7633; neighbours 3 P at 2.71–3.02 Å, 2 Na at 3.35 Å, 6 Sr at 3.69–4.06 Å
Sr ×8 at 0.4702 0.2781 0.3144; neighbours 8 P at 3.07–3.71 Å, 2 Al at 3.29–3.71 Å, 2 Na at 3.72–3.81 Å, 5 Sr at 3.73–4.11 Å
Sr ×4 at 0.7500 0.7500 0.5000; neighbours 6 P at 3.00–3.16 Å, 2 Na at 3.69 Å, 2 Al at 3.70 Å, 6 Sr at 3.73–4.50 Å
Sr ×4 at 0.7500 0.2500 0.0000; neighbours 6 P at 3.02–3.19 Å, 4 Na at 3.37–4.06 Å, 4 Al at 3.62–3.71 Å, 4 Sr at 3.94–4.50 Å
Al ×4 at 0.6968 0.0000 0.7317; neighbours 4 P at 2.35–2.53 Å, 1 Al at 2.86 Å, 6 Sr at 3.29–3.71 Å
Al ×4 at 0.0904 0.0000 0.1178; neighbours 4 P at 2.35–2.43 Å, 1 Al at 2.86 Å, 2 Na at 3.13 Å, 4 Sr at 3.62–3.71 Å
P ×8 at 0.3160 0.7050 0.7715; neighbours 2 Al at 2.38 Å, 2 Na at 2.71–3.15 Å, 4 Sr at 3.00–3.71 Å
P ×4 at 0.5894 0.0000 0.8615; neighbours 1 Al at 2.35 Å, 3 Na at 2.86–3.02 Å, 4 Sr at 3.17–3.19 Å
P ×4 at 0.0887 0.0000 0.5136; neighbours 1 P at 2.30 Å, 6 Sr at 3.07–3.15 Å
P ×4 at 0.5872 0.0000 0.5107; neighbours 1 P at 2.27 Å, 1 Al at 2.53 Å, 6 Sr at 3.16–3.43 Å
P ×4 at 0.9098 0.0000 0.0946; neighbours 2 Al at 2.35–2.43 Å, 4 Sr at 3.07–3.13 Å, 2 Na at 3.30 Å
Volume 164.7 Å³ per formula unit, formation energy -7.29 eV per formula unit


TbEu2SbO6
Space group Fm-3m (No. 225), 40 atoms in the conventional cell
Cell: a = 8.298 Å
Tb ×4 at 0.0000 0.0000 0.0000; neighbours 6 O at 2.19 Å
Eu ×8 at 0.2500 0.7500 0.2500; neighbours 12 O at 2.94 Å
Sb ×4 at 0.0000 0.0000 0.5000; neighbours 6 O at 1.96 Å
O ×24 at 0.7357 0.0000 0.0000; neighbours 1 Sb at 1.96 Å, 1 Tb at 2.19 Å, 4 Eu at 2.94 Å
Volume 142.9 Å³ per formula unit, formation energy -29.39 eV per formula unit

In4SbTe3
Space group I4/mmm (No. 139), 16 atoms in the conventional cell
Cell: a = 6.107 Å, c = 12.227 Å
In ×4 at 0.5000 0.0000 0.5000; neighbours 2 Sb at 3.05 Å, 4 Te at 3.05 Å
In ×4 at 0.5000 0.5000 0.7451; neighbours 1 Sb at 3.00 Å, 5 Te at 3.05–3.12 Å
Sb ×2 at 0.5000 0.5000 0.5000; neighbours 6 In at 3.00–3.05 Å
Te ×4 at 0.0000 0.5000 0.7500; neighbours 6 In at 3.05 Å
Te ×2 at 0.0000 0.0000 0.5000; neighbours 6 In at 3.05–3.12 Å
Volume 228.0 Å³ per formula unit, formation energy -2.36 eV per formula unit

HoCd6
Space group Immm (No. 71), 168 atoms in the conventional cell
Cell: a = 15.301 Å, b = 15.322 Å, c = 15.577 Å
Ho ×8 at 0.7009 0.0000 0.3073; neighbours 17 Cd at 3.27–3.61 Å
Ho ×8 at 0.5000 0.3086 0.3035; neighbours 16 Cd at 3.22–3.58 Å
Ho ×8 at 0.1856 0.2978 0.5000; neighbours 16 Cd at 3.19–3.63 Å
Cd ×4 at 0.5000 0.5000 0.5879; neighbours 9 Cd at 2.74–3.22 Å, 2 Ho at 3.38 Å
Cd ×4 at 0.0000 0.5989 0.5000; neighbours 9 Cd at 3.03–3.35 Å, 2 Ho at 3.25 Å
Cd ×4 at 0.4031 0.0000 0.5000; neighbours 9 Cd at 2.92–3.24 Å, 2 Ho at 3.40 Å
Cd ×8 at 0.1520 0.5000 0.5941; neighbours 9 Cd at 2.78–3.14 Å, 3 Ho at 3.40–3.47 Å
Cd ×8 at 0.5000 0.0945 0.3468; neighbours 9 Cd at 2.78–3.16 Å, 3 Ho at 3.35–3.45 Å
Cd ×8 at 0.4026 0.3433 0.5000; neighbours 9 Cd at 2.79–3.14 Å, 3 Ho at 3.39–3.45 Å
Cd ×4 at 0.3096 0.5000 0.5000; neighbours 10 Cd at 2.79–3.22 Å, 2 Ho at 3.63 Å
Cd ×4 at 0.5000 0.0000 0.1914; neighbours 10 Cd at 2.78–3.35 Å, 2 Ho at 3.57 Å
Cd ×4 at 0.5000 0.1878 0.5000; neighbours 10 Cd at 2.78–3.24 Å, 2 Ho at 3.58 Å
Cd ×16 at 0.3389 0.6607 0.8350; neighbours 7 Cd at 2.89–3.04 Å, 3 Ho at 3.27–3.34 Å
Cd ×16 at 0.2948 0.6230 0.6560; neighbours 7 Cd at 2.84–3.08 Å, 3 Ho at 3.19–3.37 Å
Cd ×16 at 0.3871 0.1601 0.1988; neighbours 8 Cd at 2.89–3.45 Å, 3 Ho at 3.27–3.35 Å
Cd ×16 at 0.3408 0.1972 0.6180; neighbours 7 Cd at 2.89–3.05 Å, 3 Ho at 3.22–3.37 Å
Cd ×8 at 0.9103 0.0000 0.4140; neighbours 7 Cd at 2.68–3.00 Å, 1 Ho at 3.61 Å
Cd ×8 at 0.4046 0.5000 0.7400; neighbours 7 Cd at 2.71–3.04 Å, 3 Ho at 3.29–3.34 Å
Cd ×8 at 0.5000 0.2774 0.0903; neighbours 6 Cd at 2.81–3.07 Å, 3 Ho at 3.36–3.37 Å
Cd ×8 at 0.2371 0.0944 0.5000; neighbours 8 Cd at 2.89–3.00 Å, 3 Ho at 3.21–3.46 Å
Volume 152.2 Å³ per formula unit, formation energy -1.44 eV per formula unit